MgMnV5O12 polymorphs (computed, ±7 meV/atom)

A) P1, 237.6 Å³ per formula unit, relative energy 16 meV/atom; a = 5.696 Å, b = 6.732 Å, c = 6.789 Å, α = 77.2 °, β = 73.8 °, γ = 74.3 °
   Mg: 4 O at 1.99 Å
   Mn: 6 O at 2.09–2.19 Å
   V: 4 to 6 O at 1.65–2.14 Å
   O: 2 V at 1.65–2.14 Å, 0 to 1 Mg at 1.99 Å, 0 to 1 Mn at 2.09–2.19 Å

B) P1, 229.6 Å³ per formula unit, relative energy 0 meV/atom; a = 5.425 Å, b = 6.708 Å, c = 7.241 Å, α = 73.1 °, β = 70.8 °, γ = 70.4 °
   Mg: 6 O at 2.07–2.18 Å
   Mn: 6 O at 2.03–2.27 Å
   V: 4 to 6 O at 1.64–2.55 Å
   O: 1 to 3 V at 1.64–2.55 Å, 0 to 1 Mn at 2.03–2.27 Å, 0 to 1 Mg at 2.07–2.18 Å

Li9Mn7V12O48 polymorphs

A) P1, 826.2 Å³ per formula unit, energy above the lowest 1 meV/atom; a = 4.927 Å, b = 9.975 Å, c = 16.814 Å, α = 90.0 °, β = 90.4 °, γ = 90.3 °
   Li: 5 to 6 O at 1.92–2.39 Å
   Mn: 6 O at 1.82–2.56 Å
   V: 4 to 5 O at 1.61–2.72 Å
   O: 1 to 2 V at 1.61–2.72 Å, 0 to 2 Mn at 1.82–2.56 Å, 0 to 2 Li at 1.92–2.39 Å
B) P1, 832.1 Å³ per formula unit, energy above the lowest 0 meV/atom; a = 4.924 Å, b = 10.007 Å, c = 16.888 Å, α = 90.3 °, β = 90.0 °, γ = 90.4 °
   Li: 5 to 6 O at 1.89–2.45 Å
   Mn: 6 O at 1.81–2.22 Å
   V: 4 to 5 O at 1.61–2.69 Å
   O: 1 to 2 V at 1.61–2.69 Å, 0 to 2 Mn at 1.81–2.22 Å, 0 to 2 Li at 1.89–2.45 Å